Crystal structure (calculated, ±0.03 eV per atom)

### CuFe2V3O12
Space group P-1 (No. 2), 36 atoms in the conventional cell
Cell: a = 6.639 Å, b = 7.986 Å, c = 9.656 Å, α = 106.36 °, β = 102.28 °, γ = 102.39 °
V ×2 at 0.2342 0.1680 0.7718; neighbours 5 O at 1.65–2.60 Å
V ×2 at 0.4110 0.2274 0.3930; neighbours 4 O at 1.70–1.72 Å
V ×2 at 0.8814 0.4049 0.1669; neighbours 5 O at 1.59–2.70 Å
Fe ×2 at 0.9496 0.2929 0.4918; neighbours 6 O at 1.92–2.10 Å
Fe ×2 at 0.6197 0.5658 0.8902; neighbours 6 O at 1.87–2.17 Å
Cu ×2 at 0.7514 0.2369 0.7471; neighbours 5 O at 1.78–2.33 Å
O ×2 at 0.8165 0.0503 0.3242; neighbours 1 V at 1.65 Å, 1 Fe at 2.01 Å
O ×2 at 0.2352 0.1916 0.9492; neighbours 1 V at 1.67 Å, 1 Fe at 1.99 Å
O ×2 at 0.9966 0.2305 0.6874; neighbours 1 Cu at 1.84 Å, 2 V at 1.85–2.70 Å, 1 Fe at 2.06 Å
O ×2 at 0.3412 0.0020 0.2890; neighbours 1 V at 1.70 Å, 1 Cu at 1.78 Å
O ×2 at 0.5033 0.2821 0.7793; neighbours 1 V at 1.80 Å, 1 Cu at 1.83 Å, 1 Fe at 2.10 Å
O ×2 at 0.6633 0.2844 0.5169; neighbours 1 V at 1.72 Å, 1 Fe at 1.96 Å, 1 Cu at 2.33 Å
O ×2 at 0.8349 0.1957 0.0733; neighbours 1 V at 1.59 Å
O ×2 at 0.8687 0.4820 0.8553; neighbours 1 V at 1.80 Å, 1 Cu at 1.84 Å, 1 Fe at 1.97 Å
O ×2 at 0.2304 0.2654 0.4917; neighbours 1 V at 1.71 Å, 1 Fe at 1.92 Å
O ×2 at 0.9225 0.4371 0.3584; neighbours 1 V at 1.75 Å, 2 Fe at 1.96–2.10 Å
O ×2 at 0.3325 0.5173 0.9125; neighbours 2 V at 1.78–2.60 Å, 2 Fe at 1.93–2.17 Å
O ×2 at 0.4196 0.3477 0.2718; neighbours 1 V at 1.71 Å, 1 Fe at 1.87 Å
Volume 229.5 Å³ per formula unit, formation energy -33.65 eV per formula unit